Relaxed crystal structures (computed, machine-learned potential, ±0.05 eV per atom)

Dy2Cu3Ga
Space group Cm (No. 8), 12 atoms in the conventional cell
Cell: a = 9.822 Å, b = 4.308 Å, c = 6.880 Å, β = 131.80 °
Dy ×2 at 0.5461 0.0000 0.7986
Dy ×2 at 0.4539 0.0000 0.2035
Ga ×2 at 0.6679 0.5000 0.6091
Cu ×2 at 0.3358 0.5000 0.3873
Cu ×2 at 0.8349 0.0000 0.7836
Cu ×2 at 0.1613 0.0000 0.2180
Volume 108.5 Å³ per formula unit, formation energy −2.39 eV per formula unit

TaNi2
Space group I4/mmm (No. 139), 6 atoms in the conventional cell
Cell: a = 3.147 Å, c = 7.870 Å
Ta ×2 at 0.0000 0.0000 0.0000
Ni ×4 at 0.5000 0.5000 0.8335
Volume 39.0 Å³ per formula unit, formation energy −1.04 eV per formula unit

BaH2P2O8
Space group Pccn (No. 56), 52 atoms in the conventional cell
Cell: a = 7.798 Å, b = 10.665 Å, c = 8.666 Å
Ba ×4 at 0.7500 0.2500 0.0871
P ×8 at 0.4480 0.4278 0.2880
H ×8 at 0.1684 0.4056 0.5532
O ×8 at 0.2809 0.4272 0.3792
O ×8 at 0.5991 0.3567 0.3460
O ×8 at 0.4255 0.3754 0.1187
O ×8 at 0.4621 0.5720 0.2873
Volume 180.2 Å³ per formula unit, formation energy −26.24 eV per formula unit

Ba5Y2Al2ZrO13
Space group P6_3/mmc (No. 194), 46 atoms in the conventional cell
Cell: a = 5.946 Å, c = 24.954 Å
Ba ×4 at 0.6667 0.3333 0.0412
Ba ×4 at 0.0000 0.0000 0.6369
Ba ×2 at 0.6667 0.3333 0.7500
Y ×4 at 0.6667 0.3333 0.6038
Zr ×2 at 0.0000 0.0000 0.5000
Al ×4 at 0.6667 0.3333 0.1812
O ×12 at 0.0106 0.5053 0.6585
O ×12 at 0.3244 0.1622 0.5499
O ×2 at 0.6667 0.3333 0.2500
Volume 382.0 Å³ per formula unit, formation energy −80.56 eV per formula unit

MgPd2Pb
Space group Fm-3m (No. 225), 16 atoms in the conventional cell
Cell: a = 6.481 Å
Mg ×4 at 0.0000 0.5000 0.0000
Pd ×8 at 0.2500 0.7500 0.2500
Pb ×4 at 0.5000 0.5000 0.0000
Volume 68.1 Å³ per formula unit, formation energy −2.13 eV per formula unit

Ce2Mn3Al
Space group P6_3/mmc (No. 194), 12 atoms in the conventional cell
Cell: a = 5.609 Å, c = 8.925 Å
Ce ×4 at 0.6667 0.3333 0.9373
Mn ×6 at 0.1660 0.3321 0.7500
Al ×2 at 0.0000 0.0000 0.0000
Volume 121.6 Å³ per formula unit, formation energy −0.92 eV per formula unit